Relaxed crystal structures (calculated, machine-learned potential, ±1.2 kcal/mol per atom)

### CuScSe2
Space group C2/m (No. 12), 16 atoms in the conventional cell
Cell: a = 14.307 Å, b = 3.873 Å, c = 6.660 Å, β = 117.50 °
Sc ×4 at 0.7422 0.5000 0.2511
Cu ×4 at 0.5590 0.0000 0.2290
Se ×4 at 0.6314 0.0000 0.9575
Se ×4 at 0.6279 0.5000 0.4754
Volume 81.8 Å³ per formula unit, formation energy −124 kcal/mol

### SrCu3ScSe4
Space group P-43m (No. 215), 9 atoms in the conventional cell
Cell: a = 6.123 Å
Sr ×1 at 0.0000 0.0000 0.0000
Sc ×1 at 0.5000 0.5000 0.5000
Cu ×3 at 0.5000 0.0000 0.5000
Se ×4 at 0.7315 0.7315 0.7315
Volume 229.5 Å³ per formula unit, formation energy −213 kcal/mol

### ScCuSi
Space group Pnma (No. 62), 12 atoms in the conventional cell
Cell: a = 6.539 Å, b = 3.937 Å, c = 7.228 Å
Sc ×4 at 0.4886 0.7500 0.6916
Cu ×4 at 0.1515 0.2500 0.5637
Si ×4 at 0.7689 0.2500 0.6129
Volume 46.5 Å³ per formula unit, formation energy −46 kcal/mol

* * *

Relaxed crystal structures (±0.05 eV per atom)

### ScCu4Sn
Space group F-43m (No. 216), 24 atoms in the conventional cell
Cell: a = 7.053 Å
Sc ×4 at 0.7500 0.7500 0.7500; neighbours 12 Cu at 2.92 Å, 4 Sn at 3.05 Å
Cu ×16 at 0.6245 0.1245 0.8755; neighbours 6 Cu at 2.48–2.50 Å, 3 Sc at 2.92 Å, 3 Sn at 2.93 Å
Sn ×4 at 0.0000 0.0000 0.0000; neighbours 12 Cu at 2.93 Å, 4 Sc at 3.05 Å
Volume 87.7 Å³ per formula unit, formation energy -1.43 eV per formula unit
Same arrangement of atoms: NdCu4In, YbPdCu4, SmErMn4, ScNi4In

### Sc2TcCu
Space group Fm-3m (No. 225), 16 atoms in the conventional cell
Cell: a = 6.450 Å
Sc ×8 at 0.2500 0.7500 0.2500; neighbours 4 Tc at 2.79 Å, 4 Cu at 2.79 Å, 6 Sc at 3.22 Å
Cu ×4 at 0.0000 0.0000 0.0000; neighbours 8 Sc at 2.79 Å, 6 Tc at 3.22 Å
Tc ×4 at 0.0000 0.0000 0.5000; neighbours 8 Sc at 2.79 Å, 6 Cu at 3.22 Å
Volume 67.1 Å³ per formula unit, formation energy -0.82 eV per formula unit
Same arrangement of atoms: FeIr2Al, Tm2IrAg, MgPd2Pb, LiRh2In

### Sc6CuTe2
Space group Pnma (No. 62), 36 atoms in the conventional cell
Cell: a = 20.007 Å, b = 3.789 Å, c = 10.672 Å
Sc ×4 at 0.7689 0.2500 0.7397; neighbours 4 Te at 2.90–3.08 Å, 10 Sc at 3.20–3.90 Å, 1 Cu at 3.28 Å
Sc ×4 at 0.5058 0.2500 0.6117; neighbours 1 Te at 2.91 Å, 12 Sc at 3.05–3.79 Å, 1 Cu at 3.14 Å
Sc ×4 at 0.9752 0.2500 0.3793; neighbours 3 Cu at 2.78–2.95 Å, 2 Te at 3.00 Å, 11 Sc at 3.35–4.08 Å
Sc ×4 at 0.6564 0.2500 0.0322; neighbours 2 Cu at 2.73 Å, 3 Te at 2.88–2.97 Å, 10 Sc at 3.15–4.13 Å
Sc ×4 at 0.8625 0.2500 0.0603; neighbours 4 Te at 2.93–2.95 Å, 12 Sc at 3.29–4.13 Å
Sc ×4 at 0.6082 0.2500 0.3128; neighbours 2 Cu at 2.73 Å, 1 Te at 3.00 Å, 11 Sc at 3.07–3.79 Å
Cu ×4 at 0.9236 0.2500 0.6381; neighbours 9 Sc at 2.73–3.28 Å
Te ×4 at 0.6249 0.2500 0.7686; neighbours 7 Sc at 2.88–3.00 Å
Te ×4 at 0.7365 0.2500 0.4576; neighbours 8 Sc at 2.95–3.08 Å
Volume 202.3 Å³ per formula unit, formation energy -6.06 eV per formula unit